Relaxed crystal structures (calculated, ±0.05 eV/atom)

### Zr3GeAs5
Space group Pm (No. 6), 36 atoms in the conventional cell
Cell: a = 6.736 Å, b = 3.660 Å, c = 27.204 Å, β = 90.02 °
Zr ×1; neighbours 2 Ge at 2.78–2.89 Å, 7 As at 2.78–2.94 Å, 4 Zr at 3.66–3.76 Å
Zr ×1; neighbours 1 Ge at 2.77 Å, 8 As at 2.79–2.95 Å, 4 Zr at 3.66–3.75 Å
Zr ×1; neighbours 1 Ge at 2.76 Å, 8 As at 2.79–2.95 Å, 4 Zr at 3.66–3.75 Å
Zr ×1; neighbours 7 As at 2.79–2.94 Å, 2 Ge at 2.79–2.88 Å, 4 Zr at 3.66–3.76 Å
Zr ×1; neighbours 8 As at 2.78–2.95 Å, 1 Ge at 2.88 Å, 4 Zr at 3.66–3.75 Å
Zr ×1; neighbours 8 As at 2.78–2.95 Å, 1 Ge at 2.88 Å, 4 Zr at 3.66–3.75 Å
Zr ×1; neighbours 9 As at 2.79–2.99 Å, 4 Zr at 3.66–3.71 Å
Zr ×1; neighbours 7 As at 2.77–3.00 Å, 2 Ge at 2.83 Å, 4 Zr at 3.66–3.69 Å
Zr ×1; neighbours 9 As at 2.79–2.99 Å, 4 Zr at 3.66–3.71 Å
Zr ×1; neighbours 7 As at 2.75–2.98 Å, 2 Ge at 2.82 Å, 4 Zr at 3.66–3.71 Å
Zr ×1; neighbours 7 As at 2.77–2.98 Å, 2 Ge at 2.82 Å, 4 Zr at 3.66–3.69 Å
Zr ×1; neighbours 7 As at 2.75–2.96 Å, 2 Ge at 2.81 Å, 4 Zr at 3.66–3.71 Å
Ge ×1; neighbours 4 As at 2.56–2.78 Å, 4 Zr at 2.78–2.88 Å
Ge ×1; neighbours 4 As at 2.55–2.79 Å, 4 Zr at 2.77–2.88 Å
Ge ×1; neighbours 4 As at 2.55–2.80 Å, 4 Zr at 2.76–2.88 Å
Ge ×1; neighbours 4 As at 2.56–2.78 Å, 4 Zr at 2.79–2.89 Å
As ×1; neighbours 5 Zr at 2.79–2.95 Å
As ×1; neighbours 5 Zr at 2.79–2.94 Å
As ×1; neighbours 5 Zr at 2.79–2.95 Å
As ×1; neighbours 5 Zr at 2.78–2.94 Å
As ×1; neighbours 5 Zr at 2.79–2.95 Å
As ×1; neighbours 5 Zr at 2.78–2.95 Å
As ×1; neighbours 2 Ge at 2.78 Å, 5 Zr at 2.82–3.00 Å
As ×1; neighbours 5 Zr at 2.79–2.99 Å
As ×1; neighbours 5 Zr at 2.79–2.99 Å
As ×1; neighbours 2 Ge at 2.78 Å, 5 Zr at 2.82–2.98 Å
As ×1; neighbours 2 Ge at 2.79 Å, 5 Zr at 2.82–2.98 Å
As ×1; neighbours 2 Ge at 2.80 Å, 5 Zr at 2.82–2.96 Å
As ×1; neighbours 2 As at 2.56 Å, 4 Zr at 2.78–2.87 Å
As ×1; neighbours 2 As at 2.57 Å, 4 Zr at 2.78–2.87 Å
As ×1; neighbours 2 Ge at 2.56 Å, 4 Zr at 2.79–2.82 Å
As ×1; neighbours 2 Ge at 2.55 Å, 4 Zr at 2.77–2.83 Å
As ×1; neighbours 2 Ge at 2.55 Å, 4 Zr at 2.79–2.82 Å
As ×1; neighbours 2 As at 2.57 Å, 4 Zr at 2.75–2.85 Å
As ×1; neighbours 2 Ge at 2.56 Å, 4 Zr at 2.77–2.83 Å
As ×1; neighbours 2 As at 2.56 Å, 4 Zr at 2.75–2.85 Å
Volume 167.7 Å³ per formula unit, formation energy -0.947 eV/atom

### ZrGeAs
Space group Pnma (No. 62), 12 atoms in the conventional cell
Cell: a = 6.592 Å, b = 3.636 Å, c = 9.301 Å
Zr ×4; neighbours 5 As at 2.78–2.98 Å, 4 Ge at 2.82–2.85 Å, 4 Zr at 3.64–3.68 Å
Ge ×4; neighbours 2 Ge at 2.56 Å, 2 As at 2.74 Å, 4 Zr at 2.82–2.85 Å
As ×4; neighbours 2 Ge at 2.74 Å, 5 Zr at 2.78–2.98 Å
Volume 55.7 Å³ per formula unit, formation energy -0.807 eV/atom

### AsH3
Space group P1 (No. 1), 16 atoms in the conventional cell
Cell: a = 5.976 Å, b = 6.489 Å, c = 7.371 Å, α = 85.02 °, β = 78.25 °, γ = 74.57 °
As ×1; neighbours 1 H at 1.52 Å, 2 As at 2.45 Å
As ×1; neighbours 2 H at 1.52 Å, 1 As at 2.45 Å
As ×1; neighbours 1 H at 1.53 Å
As ×1; neighbours 2 H at 1.51 Å, 1 As at 2.45 Å
H ×1; neighbours 1 As at 1.52 Å
H ×1
H ×1; neighbours 1 As at 1.52 Å
H ×1
H ×1; neighbours 1 As at 1.51 Å
H ×1
H ×1; neighbours 1 As at 1.52 Å
H ×1; neighbours 1 As at 1.53 Å
H ×1
H ×1
H ×1
H ×1; neighbours 1 As at 1.52 Å
Volume 67.4 Å³ per formula unit, formation energy 0.214 eV/atom

### Hg3H2As2O8
Space group C2/c (No. 15), 60 atoms in the conventional cell
Cell: a = 13.002 Å, b = 8.121 Å, c = 9.516 Å, β = 127.03 °
Hg ×8; neighbours 3 O at 2.14–2.72 Å, 1 Hg at 2.53 Å
Hg ×4; neighbours 6 O at 2.05–2.75 Å
As ×8; neighbours 4 O at 1.66–1.72 Å
H ×8; neighbours 1 O at 1.01 Å
O ×8; neighbours 1 H at 1.01 Å, 1 As at 1.72 Å, 1 Hg at 2.75 Å
O ×8; neighbours 1 As at 1.70 Å, 1 Hg at 2.05 Å
O ×8; neighbours 1 As at 1.66 Å, 2 Hg at 2.59–2.72 Å
O ×8; neighbours 1 As at 1.68 Å, 2 Hg at 2.14–2.58 Å
Volume 200.5 Å³ per formula unit, formation energy -1.072 eV/atom

### ZnHgHAsO5
Space group Pnma (No. 62), 36 atoms in the conventional cell
Cell: a = 7.644 Å, b = 6.238 Å, c = 8.633 Å
Zn ×4; neighbours 6 O at 2.04–2.12 Å
Hg ×4; neighbours 7 O at 2.09–2.73 Å
As ×4; neighbours 4 O at 1.68–1.71 Å
H ×4; neighbours 1 O at 0.97 Å
O ×4; neighbours 1 H at 0.97 Å, 2 Zn at 2.04 Å, 1 Hg at 2.10 Å
O ×4; neighbours 1 As at 1.69 Å, 2 Zn at 2.12 Å, 1 Hg at 2.72 Å
O ×8; neighbours 1 As at 1.68 Å, 1 Zn at 2.10 Å, 2 Hg at 2.62–2.73 Å
O ×4; neighbours 1 As at 1.71 Å, 1 Hg at 2.09 Å
Volume 102.9 Å³ per formula unit, formation energy -1.351 eV/atom

### KInH7As3O13
Space group Pc (No. 7), 50 atoms in the conventional cell
Cell: a = 4.831 Å, b = 8.741 Å, c = 14.268 Å, β = 105.04 °
K ×2; neighbours 8 O at 2.71–3.29 Å
In ×2; neighbours 6 O at 2.11–2.16 Å
As ×2; neighbours 4 O at 1.66–1.71 Å
As ×2; neighbours 4 O at 1.66–1.73 Å
As ×2; neighbours 4 O at 1.66–1.72 Å
H ×2; neighbours 1 O at 1.00 Å
H ×2; neighbours 1 O at 0.98 Å
H ×2; neighbours 1 O at 0.99 Å
H ×2; neighbours 1 O at 0.99 Å
H ×2; neighbours 1 O at 0.98 Å
H ×2; neighbours 1 O at 0.98 Å
H ×2; neighbours 1 O at 1.03 Å
O ×2; neighbours 1 H at 1.03 Å, 1 As at 1.71 Å
O ×2; neighbours 1 As at 1.66 Å
O ×2; neighbours 1 As at 1.66 Å, 1 In at 2.16 Å, 1 K at 2.83 Å
O ×2; neighbours 1 As at 1.66 Å, 1 In at 2.13 Å, 1 K at 3.29 Å
O ×2; neighbours 1 As at 1.66 Å, 1 In at 2.15 Å
O ×2; neighbours 1 As at 1.68 Å, 1 In at 2.12 Å
O ×2; neighbours 1 H at 0.99 Å, 1 As at 1.71 Å, 1 K at 2.82 Å
O ×2; neighbours 1 H at 0.99 Å, 1 As at 1.72 Å, 1 K at 2.97 Å
O ×2; neighbours 1 As at 1.66 Å, 1 In at 2.16 Å, 1 K at 2.74 Å
O ×2; neighbours 1 As at 1.67 Å, 1 In at 2.11 Å, 1 K at 2.79 Å
O ×2; neighbours 1 H at 1.00 Å, 1 As at 1.71 Å, 1 K at 2.82 Å
O ×2; neighbours 1 H at 0.98 Å, 1 As at 1.73 Å, 1 K at 2.71 Å
O ×2; neighbours 2 H at 0.98 Å
Volume 290.9 Å³ per formula unit, formation energy -1.460 eV/atom

### InH2AsO5
Space group P-1 (No. 2), 18 atoms in the conventional cell
Cell: a = 5.474 Å, b = 5.679 Å, c = 6.660 Å, α = 98.82 °, β = 94.55 °, γ = 107.41 °
In ×2; neighbours 6 O at 2.07–2.21 Å
As ×2; neighbours 4 O at 1.66–1.71 Å
H ×2; neighbours 1 O at 0.98 Å
H ×2; neighbours 1 O at 0.98 Å
O ×2; neighbours 1 As at 1.71 Å, 2 In at 2.19–2.21 Å
O ×2; neighbours 1 As at 1.68 Å, 1 In at 2.13 Å
O ×2; neighbours 1 As at 1.66 Å, 1 In at 2.07 Å
O ×2; neighbours 1 As at 1.68 Å, 1 In at 2.12 Å
O ×2; neighbours 2 H at 0.98 Å, 1 In at 2.16 Å
Volume 96.8 Å³ per formula unit, formation energy -1.527 eV/atom

### KMg2H31As2O23
Space group P1 (No. 1), 59 atoms in the conventional cell
Cell: a = 6.387 Å, b = 6.578 Å, c = 12.184 Å, α = 87.76 °, β = 85.53 °, γ = 87.96 °
K ×1; neighbours 8 O at 2.79–3.50 Å
Mg ×1; neighbours 6 O at 2.05–2.13 Å
Mg ×1; neighbours 6 O at 2.02–2.09 Å
As ×1; neighbours 4 O at 1.68–1.69 Å
As ×1; neighbours 4 O at 1.66–1.75 Å
H ×1; neighbours 1 O at 0.98 Å
H ×1; neighbours 1 O at 0.97 Å
H ×1; neighbours 1 O at 0.98 Å
H ×1; neighbours 1 O at 0.98 Å
H ×1; neighbours 1 O at 1.02 Å
H ×1; neighbours 1 O at 0.98 Å
H ×1; neighbours 1 O at 0.96 Å
H ×1; neighbours 1 O at 0.98 Å
H ×1; neighbours 1 O at 0.97 Å
H ×1; neighbours 1 O at 0.99 Å
H ×1; neighbours 1 O at 0.98 Å
H ×1; neighbours 1 O at 0.97 Å
H ×1; neighbours 1 O at 0.99 Å
H ×1; neighbours 1 O at 0.98 Å
H ×1; neighbours 1 O at 0.98 Å
H ×1; neighbours 1 O at 0.99 Å
H ×1; neighbours 1 O at 0.99 Å
H ×1; neighbours 1 O at 0.97 Å
H ×1; neighbours 1 O at 0.98 Å
H ×1; neighbours 1 O at 0.98 Å
H ×1; neighbours 1 O at 0.99 Å
H ×1; neighbours 1 O at 0.98 Å
H ×1; neighbours 1 O at 0.98 Å
H ×1; neighbours 1 O at 0.99 Å
H ×1; neighbours 1 O at 0.99 Å
H ×1; neighbours 1 O at 0.99 Å
H ×1; neighbours 1 O at 0.97 Å
H ×1; neighbours 1 O at 0.98 Å
H ×1; neighbours 1 O at 0.98 Å
H ×1; neighbours 1 O at 0.98 Å
H ×1; neighbours 1 O at 0.98 Å
O ×1; neighbours 2 H at 0.98 Å
O ×1; neighbours 2 H at 0.98 Å, 1 K at 3.50 Å
O ×1; neighbours 2 H at 0.97 Å, 1 Mg at 2.06 Å
O ×1; neighbours 2 H at 0.98 Å, 1 Mg at 2.09 Å, 1 K at 2.98 Å
O ×1; neighbours 2 H at 0.98 Å, 1 Mg at 2.02 Å
O ×1; neighbours 2 H at 0.98 Å, 1 Mg at 2.06 Å, 1 K at 2.82 Å
O ×1; neighbours 2 H at 0.99 Å, 1 Mg at 2.05 Å
O ×1; neighbours 2 H at 0.98 Å, 1 Mg at 2.07 Å, 1 K at 2.80 Å
O ×1; neighbours 2 H at 0.98 Å, 1 Mg at 2.13 Å, 1 K at 2.79 Å
O ×1; neighbours 2 H at 0.97 Å, 1 Mg at 2.07 Å, 1 K at 2.86 Å
O ×1; neighbours 2 H at 0.99 Å, 1 Mg at 2.04 Å, 1 K at 2.94 Å
O ×1; neighbours 2 H at 0.97–0.99 Å, 1 Mg at 2.05 Å
O ×1; neighbours 2 H at 0.98 Å, 1 Mg at 2.08 Å, 1 K at 3.40 Å
O ×1; neighbours 2 H at 0.97 Å, 1 Mg at 2.06 Å
O ×1; neighbours 1 As at 1.68 Å
O ×1; neighbours 1 As at 1.67 Å
O ×1; neighbours 1 As at 1.68 Å
O ×1; neighbours 1 As at 1.66 Å
O ×1; neighbours 1 As at 1.69 Å
O ×1; neighbours 1 H at 1.02 Å, 1 As at 1.75 Å
O ×1; neighbours 1 As at 1.69 Å
O ×1; neighbours 1 As at 1.67 Å
O ×1; neighbours 2 H at 0.96 Å
Volume 509.6 Å³ per formula unit, formation energy -1.364 eV/atom